# Mixtures of solids and their lowest-energy products at 0 K (computed, machine-learned potential)

CdTe + CrTe3: no products of lower energy found
NH3 + Mn: no products of lower energy found


# ZnCdTe2 polymorphs (±7 meV/atom)

a) I-42d, 123.4 Å³ per formula unit, relative energy 0 meV/atom
   Zn: 4 Te at 2.64 Å
   Cd: 4 Te at 2.80 Å
   Te: 2 Zn at 2.64 Å, 2 Cd at 2.80 Å
b) R3m, 123.7 Å³ per formula unit, relative energy 14 meV/atom
   Zn: 4 Te at 2.63–2.68 Å
   Cd: 4 Te at 2.77–2.79 Å
   Te: 3 Zn at 2.68 Å, 1 Cd at 2.79 Å
   Te: 1 Zn at 2.63 Å, 3 Cd at 2.77 Å


# Cd2TeSe polymorphs

1) P3m1, 123.1 Å³ per formula unit, energy above the lowest 6 meV/atom
   Cd: 1 Se at 2.63 Å, 3 Te at 2.76 Å
   Cd: 3 Se at 2.67 Å, 1 Te at 2.81 Å
   Te: 4 Cd at 2.76–2.81 Å
   Se: 4 Cd at 2.63–2.67 Å
2) R3m, 123.1 Å³ per formula unit, energy above the lowest 5 meV/atom
   Cd: 1 Se at 2.62 Å, 3 Te at 2.76 Å
   Cd: 3 Se at 2.67 Å, 1 Te at 2.80 Å
   Te: 4 Cd at 2.76–2.80 Å
   Se: 4 Cd at 2.62–2.67 Å
3) P-4m2, 123.1 Å³ per formula unit, energy above the lowest 0 meV/atom
   Cd: 2 Se at 2.65 Å, 2 Te at 2.78 Å
   Te: 4 Cd at 2.78 Å
   Se: 4 Cd at 2.65 Å


# Mixtures of solids and their lowest-energy products at 0 K

CdTe + Be → Cd + BeTe   -5 ± 11 kJ/mol
3 SbCl5 + 5 Ce → 3 Sb + 5 CeCl3   -3887 ± 40 kJ/mol


# Solid-state reactions, energies at 0 K

3 CdTe + Nd2S3 = 3 CdS + Nd2Te3   43 ± 8 kcal/mol
La2O3 + 2 NdN = 2 LaN + Nd2O3   12 ± 7 kcal/mol
3 SrO + Al2Te3 = 3 SrTe + Al2O3   -192 ± 8 kcal/mol


# Cd4Te3Se polymorphs (±5 kJ/mol)

a) R3m, 258.3 Å³ per formula unit, relative energy 4.3 kJ/mol
   Cd: 1 Se at 2.63 Å, 3 Te at 2.78 Å
   Cd: 3 Se at 2.70 Å, 1 Te at 2.80 Å
   Cd: 4 Te at 2.78 Å
   Cd: 4 Te at 2.78 Å
   Te: 4 Cd at 2.78–2.80 Å
   Te: 4 Cd at 2.78 Å
   Te: 4 Cd at 2.78 Å
   Se: 4 Cd at 2.63–2.70 Å
b) Pmm2, 257.7 Å³ per formula unit, relative energy 0.0 kJ/mol
   Cd: 2 Se at 2.66 Å, 2 Te at 2.79 Å
   Cd: 1 Se at 2.64 Å, 3 Te at 2.79–2.81 Å
   Cd: 4 Te at 2.78 Å
   Te: 4 Cd at 2.78 Å
   Te: 4 Cd at 2.79–2.81 Å
   Se: 4 Cd at 2.64–2.66 Å